## Relaxed crystal structures (computed, machine-learned potential, ±0.05 eV per atom)

TiH8O3F6
Space group Pna2_1 (No. 33), 72 atoms in the conventional cell
Cell: a = 12.772 Å, b = 6.352 Å, c = 8.249 Å
Ti ×4 at 0.3161 0.3605 0.7507; neighbours 6 F at 1.79–1.91 Å
H ×4 at 0.1200 0.4214 0.1038; neighbours 1 O at 0.99 Å
H ×4 at 0.6151 0.0937 0.4043; neighbours 1 O at 0.97 Å
H ×4 at 0.1096 0.3348 0.9201; neighbours 1 O at 0.99 Å
H ×4 at 0.5978 0.1743 0.5803; neighbours 1 O at 0.97 Å
H ×4 at 0.4556 0.4357 0.2520; neighbours 1 O at 1.00 Å
H ×4 at 0.3564 0.3384 0.1502; neighbours 1 O at 1.00 Å
H ×4 at 0.8560 0.1626 0.3513; neighbours 1 O at 1.00 Å
H ×4 at 0.0121 0.4820 0.0016; neighbours 1 O at 1.07 Å
O ×4 at 0.0709 0.3648 0.0216; neighbours 3 H at 0.99–1.07 Å
O ×4 at 0.5615 0.1389 0.4804; neighbours 2 H at 0.97 Å
O ×4 at 0.3992 0.3270 0.2509; neighbours 3 H at 1.00 Å
F ×4 at 0.1694 0.3029 0.7565; neighbours 1 Ti at 1.91 Å
F ×4 at 0.3129 0.3490 0.9764; neighbours 1 Ti at 1.86 Å
F ×4 at 0.8115 0.1488 0.5253; neighbours 1 Ti at 1.86 Å
F ×4 at 0.3353 0.0630 0.7464; neighbours 1 Ti at 1.91 Å
F ×4 at 0.4607 0.3927 0.7522; neighbours 1 Ti at 1.86 Å
F ×4 at 0.2920 0.6382 0.7500; neighbours 1 Ti at 1.79 Å
Volume 167.3 Å³ per formula unit, formation energy −34.97 eV per formula unit

VH6O3F3
Space group R3m (No. 160), 39 atoms in the conventional cell
Cell: a = 7.240 Å, c = 7.961 Å
V ×3 at 0.0000 0.0000 0.9944; neighbours 3 F at 1.92 Å, 3 O at 2.01 Å
H ×18 at 0.9506 0.2724 0.4971; neighbours 1 O at 0.98 Å
O ×9 at 0.4058 0.2029 0.4750; neighbours 2 H at 0.98 Å, 1 V at 2.01 Å
F ×9 at 0.2055 0.4109 0.5286; neighbours 1 V at 1.92 Å
Volume 120.4 Å³ per formula unit, formation energy −22.95 eV per formula unit

ZnH8O4F2
Space group Pca2_1 (No. 29), 60 atoms in the conventional cell
Cell: a = 12.644 Å, b = 5.233 Å, c = 7.397 Å
Zn ×4 at 0.6235 0.3035 0.2487; neighbours 2 F at 2.02 Å, 4 O at 2.08–2.12 Å
H ×4 at 0.7317 0.5706 0.0084; neighbours 1 O at 0.99 Å
H ×4 at 0.6183 0.8657 0.4310; neighbours 1 O at 0.98 Å
H ×4 at 0.9244 0.5573 0.1328; neighbours 1 O at 0.98 Å
H ×4 at 0.9231 0.5488 0.3450; neighbours 1 O at 0.97 Å
H ×4 at 0.8242 0.1278 0.3651; neighbours 1 O at 0.98 Å
H ×4 at 0.8250 0.1314 0.1537; neighbours 1 O at 0.97 Å
H ×4 at 0.5185 0.0162 0.4900; neighbours 1 O at 0.99 Å
H ×4 at 0.6393 0.7514 0.0717; neighbours 1 O at 0.98 Å
O ×4 at 0.6572 0.5717 0.0484; neighbours 2 H at 0.98 Å, 1 Zn at 2.09 Å
O ×4 at 0.7810 0.1653 0.2588; neighbours 2 H at 0.97 Å, 1 Zn at 2.12 Å
O ×4 at 0.9694 0.5598 0.2401; neighbours 2 H at 0.97 Å, 1 Zn at 2.08 Å
O ×4 at 0.5930 0.0400 0.4545; neighbours 2 H at 0.98 Å, 1 Zn at 2.09 Å
F ×4 at 0.6014 0.0482 0.0480; neighbours 1 Zn at 2.02 Å
F ×4 at 0.6504 0.5634 0.4456; neighbours 1 Zn at 2.02 Å
Volume 122.4 Å³ per formula unit, formation energy −21.58 eV per formula unit

ZrH6O2F6
Space group C2/c (No. 15), 60 atoms in the conventional cell
Cell: a = 7.061 Å, b = 12.493 Å, c = 6.683 Å, β = 110.87 °
Zr ×4 at 0.0000 0.0487 0.2500; neighbours 8 F at 2.02–2.19 Å
H ×8 at 0.8892 0.2687 0.3821; neighbours 1 O at 1.00 Å
H ×8 at 0.5880 0.1806 0.0744; neighbours 1 O at 1.00 Å
H ×8 at 0.8868 0.3963 0.4511; neighbours 1 O at 1.01 Å
O ×8 at 0.5627 0.1782 0.4984; neighbours 3 H at 1.00 Å
F ×8 at 0.1851 0.1881 0.2998; neighbours 1 Zr at 2.13 Å
F ×8 at 0.4853 0.4095 0.4421; neighbours 2 Zr at 2.09–2.19 Å
F ×8 at 0.7918 0.4996 0.3752; neighbours 1 Zr at 2.02 Å
Volume 137.7 Å³ per formula unit, formation energy −33.91 eV per formula unit

H2PF3
Space group Cmc2_1 (No. 36), 24 atoms in the conventional cell
Cell: a = 5.571 Å, b = 8.019 Å, c = 6.058 Å
P ×4 at 0.5000 0.8147 0.7496; neighbours 2 H at 1.38 Å, 3 F at 1.55–1.64 Å
H ×8 at 0.7206 0.8903 0.7698; neighbours 1 P at 1.38 Å
F ×4 at 0.5000 0.8565 0.4852; neighbours 1 P at 1.64 Å
F ×4 at 0.5000 0.7733 0.0127; neighbours 1 P at 1.63 Å
F ×4 at 0.5000 0.3745 0.1960; neighbours 1 P at 1.55 Å
Volume 67.7 Å³ per formula unit, formation energy −10.23 eV per formula unit

HPF2
Space group P2_12_12_1 (No. 19), 16 atoms in the conventional cell
Cell: a = 4.522 Å, b = 6.294 Å, c = 7.738 Å
P ×4 at 0.2235 0.9111 0.4187; neighbours 1 H at 1.41 Å, 2 F at 1.59 Å
H ×4 at 0.0159 0.0513 0.4930; neighbours 1 P at 1.41 Å
F ×4 at 0.4498 0.1253 0.7424; neighbours 1 P at 1.59 Å
F ×4 at 0.0558 0.9119 0.8489; neighbours 1 P at 1.59 Å
Volume 55.1 Å³ per formula unit, formation energy −6.24 eV per formula unit

HPSF2
Space group P2_1/c (No. 14), 20 atoms in the conventional cell
Cell: a = 9.180 Å, b = 4.306 Å, c = 8.408 Å, β = 99.02 °
P ×4 at 0.7259 0.0351 0.4170; neighbours 1 H at 1.39 Å, 2 F at 1.55 Å, 1 S at 1.89 Å
H ×4 at 0.7652 0.8164 0.5369; neighbours 1 P at 1.39 Å
S ×4 at 0.8749 0.2542 0.3333; neighbours 1 P at 1.89 Å
F ×4 at 0.6132 0.2371 0.4894; neighbours 1 P at 1.55 Å
F ×4 at 0.6164 0.8510 0.2934; neighbours 1 P at 1.55 Å
Volume 82.1 Å³ per formula unit, formation energy −7.25 eV per formula unit

H2SbPF10
Space group P2_1/c (No. 14), 56 atoms in the conventional cell
Cell: a = 5.614 Å, b = 10.190 Å, c = 12.857 Å, β = 100.86 °
Sb ×4 at 0.3878 0.2501 0.0344; neighbours 6 F at 1.86–1.89 Å
P ×4 at 0.9283 0.4610 0.2837; neighbours 1 H at 1.37 Å, 3 F at 1.49 Å
H ×4 at 0.7553 0.3915 0.8826; neighbours 1 F at 0.94 Å
H ×4 at 0.1255 0.5260 0.3393; neighbours 1 P at 1.37 Å
F ×4 at 0.2848 0.1806 0.8973; neighbours 1 Sb at 1.89 Å
F ×4 at 0.4899 0.3186 0.1706; neighbours 1 Sb at 1.87 Å
F ×4 at 0.6231 0.3522 0.9843; neighbours 1 Sb at 1.89 Å
F ×4 at 0.1605 0.3842 0.0028; neighbours 1 Sb at 1.86 Å
F ×4 at 0.1552 0.1434 0.0824; neighbours 1 Sb at 1.89 Å
F ×4 at 0.6145 0.1138 0.0654; neighbours 1 Sb at 1.88 Å
F ×4 at 0.7903 0.3991 0.8143; neighbours 1 H at 0.94 Å
F ×4 at 0.7936 0.3893 0.3558; neighbours 1 P at 1.49 Å
F ×4 at 0.7499 0.5507 0.2184; neighbours 1 P at 1.49 Å
F ×4 at 0.9935 0.3610 0.2091; neighbours 1 P at 1.49 Å
Volume 180.6 Å³ per formula unit, formation energy −31.36 eV per formula unit

* * *

RbHF2
Space group I4/mcm (No. 140), 16 atoms in the conventional cell
Cell: a = 5.811 Å, c = 7.129 Å
Rb ×4; neighbours 8 F at 2.87 Å
H ×4
F ×8; neighbours 4 Rb at 2.87 Å
Volume 60.2 Å³ per formula unit, formation energy -9.70 eV per formula unit
Same arrangement of atoms: KHF2, CsHF2

---

Rb2Ti4H3F21
Space group P-1 (No. 2), 60 atoms in the conventional cell
Cell: a = 10.106 Å, b = 10.344 Å, c = 10.407 Å, α = 89.86 °, β = 66.61 °, γ = 63.39 °
Rb ×2; neighbours 10 F at 2.81–3.55 Å
Rb ×2; neighbours 13 F at 2.83–3.53 Å
Ti ×2; neighbours 6 F at 1.76–2.02 Å
Ti ×2; neighbours 6 F at 1.77–1.97 Å
Ti ×2; neighbours 6 F at 1.76–1.97 Å
Ti ×2; neighbours 6 F at 1.76–1.99 Å
H ×2; neighbours 1 F at 0.94 Å
H ×2; neighbours 1 F at 0.94 Å
H ×2; neighbours 1 F at 0.94 Å
F ×2; neighbours 1 H at 0.94 Å, 3 Rb at 2.87–3.55 Å
F ×2; neighbours 2 Ti at 1.94–1.98 Å
F ×2; neighbours 2 Ti at 1.96–1.98 Å, 1 Rb at 3.52 Å
F ×2; neighbours 1 H at 0.94 Å, 1 Rb at 2.82 Å
F ×2; neighbours 1 H at 0.94 Å, 3 Rb at 2.85–2.99 Å
F ×2; neighbours 2 Ti at 1.95–2.02 Å, 1 Rb at 3.44 Å
F ×2; neighbours 1 Ti at 1.77 Å, 1 Rb at 2.83 Å
F ×2; neighbours 1 Ti at 1.77 Å, 1 Rb at 2.87 Å
F ×2; neighbours 1 Ti at 1.76 Å, 1 Rb at 2.98 Å
F ×2; neighbours 1 Ti at 1.79 Å, 2 Rb at 2.91 Å
F ×2; neighbours 1 Ti at 1.79 Å
F ×2; neighbours 1 Ti at 1.77 Å, 1 Rb at 3.03 Å
F ×2; neighbours 2 Ti at 1.96 Å
F ×2; neighbours 1 Ti at 1.80 Å
F ×2; neighbours 1 Ti at 1.79 Å
F ×2; neighbours 1 Ti at 1.76 Å, 1 Rb at 2.93 Å
F ×2; neighbours 2 Ti at 1.95–1.99 Å, 1 Rb at 3.53 Å
F ×2; neighbours 1 Ti at 1.78 Å, 2 Rb at 2.88–2.99 Å
F ×2; neighbours 2 Ti at 1.97 Å, 1 Rb at 3.39 Å
F ×2; neighbours 1 Ti at 1.79 Å, 2 Rb at 2.88–2.92 Å
F ×2; neighbours 1 Ti at 1.76 Å, 1 Rb at 2.81 Å
Volume 436.1 Å³ per formula unit, formation energy -93.98 eV per formula unit

---

HSb2F13
Space group P1 (No. 1), 16 atoms in the conventional cell
Cell: a = 5.038 Å, b = 7.244 Å, c = 7.281 Å, α = 117.33 °, β = 91.56 °, γ = 94.67 °
Sb ×1; neighbours 6 F at 1.84–2.04 Å
Sb ×1; neighbours 6 F at 1.84–2.08 Å
H ×1; neighbours 1 F at 1.02 Å
F ×1; neighbours 1 Sb at 2.04 Å
F ×1; neighbours 1 Sb at 1.84 Å
F ×1; neighbours 1 Sb at 1.85 Å
F ×1; neighbours 1 Sb at 1.84 Å
F ×1
F ×1; neighbours 1 H at 1.02 Å
F ×1; neighbours 1 Sb at 1.84 Å
F ×1; neighbours 1 Sb at 1.92 Å
F ×1; neighbours 1 Sb at 1.85 Å
F ×1; neighbours 1 Sb at 1.84 Å
F ×1; neighbours 1 Sb at 1.84 Å
F ×1; neighbours 1 Sb at 1.85 Å
F ×1; neighbours 2 Sb at 1.97–2.08 Å
Volume 234.6 Å³ per formula unit, formation energy -29.12 eV per formula unit